Polymorphs of SrCoTbEuO6 (computed, ±6 kJ/mol)

A) F-43m, 122.7 Å³ per formula unit, energy above the lowest 102.4 kJ/mol
   Sr: 12 O at 2.79 Å
   Tb: 6 O at 2.08 Å
   Eu: 12 O at 2.79 Å
   Co: 6 O at 1.87 Å
   O: 1 Co at 1.87 Å, 1 Tb at 2.08 Å, 2 Eu at 2.79 Å, 2 Sr at 2.79 Å
B) P1, 122.7 Å³ per formula unit, energy above the lowest 0.0 kJ/mol
   Sr: 10 to 12 O at 2.45–3.35 Å
   Tb: 6 O at 2.09–2.17 Å
   Eu: 9 to 10 O at 2.32–3.30 Å
   Co: 6 O at 1.90–1.97 Å
   O: 1 Co at 1.90–1.97 Å, 1 Tb at 2.09–2.17 Å, 1 to 3 Eu at 2.32–3.30 Å, 0 to 3 Sr at 2.45–3.35 Å


Crystal structures (±1.2 kcal/mol per atom)

### TbEu2NbO6
Space group Fm-3m (No. 225), 40 atoms in the conventional cell
Cell: a = 8.336 Å
Tb ×4 at 0.0000 0.0000 0.0000
Eu ×8 at 0.7500 0.2500 0.2500
Nb ×4 at 0.0000 0.5000 0.0000
O ×24 at 0.2362 0.0000 0.5000
Volume 144.8 Å³ per formula unit, formation energy -763 kcal/mol

### Cs2TlAsF6
Space group Fm-3m (No. 225), 40 atoms in the conventional cell
Cell: a = 9.339 Å
Cs ×8 at 0.2500 0.2500 0.2500
Tl ×4 at 0.5000 0.0000 0.5000
As ×4 at 0.5000 0.5000 0.5000
F ×24 at 0.2185 0.0000 0.5000
Volume 203.6 Å³ per formula unit, formation energy -551 kcal/mol

### FeV16O41
Space group P1 (No. 1), 58 atoms in the conventional cell
Cell: a = 4.438 Å, b = 11.385 Å, c = 14.297 Å, α = 90.87 °, β = 90.92 °, γ = 91.59 °
V ×1 at 0.0994 0.0984 0.6834
V ×1 at 0.1104 0.0996 0.9338
V ×1 at 0.0741 0.0965 0.4343
V ×1 at 0.1129 0.0985 0.1866
V ×1 at 0.1069 0.3983 0.9374
V ×1 at 0.1047 0.3963 0.6878
V ×1 at 0.0996 0.3938 0.4387
V ×1 at 0.1231 0.4005 0.1884
V ×1 at 0.8942 0.5983 0.0615
V ×1 at 0.8842 0.5987 0.8133
V ×1 at 0.8820 0.5966 0.5666
V ×1 at 0.9026 0.5983 0.3220
V ×1 at 0.8737 0.9059 0.0551
V ×1 at 0.8843 0.8990 0.8068
V ×1 at 0.8671 0.8958 0.5551
V ×1 at 0.8004 0.8981 0.3042
Fe ×1 at 0.2192 0.7610 0.1930
O ×1 at 0.0012 0.0711 0.8083
O ×1 at 0.9761 0.0669 0.5581
O ×1 at 0.0070 0.0723 0.0614
O ×1 at 0.9651 0.0633 0.3071
O ×1 at 0.4555 0.1040 0.6817
O ×1 at 0.4293 0.1091 0.4385
O ×1 at 0.4660 0.1082 0.9343
O ×1 at 0.4689 0.1047 0.1911
O ×1 at 0.9639 0.2466 0.4311
O ×1 at 0.9915 0.2493 0.9383
O ×1 at 0.9849 0.2468 0.6852
O ×1 at 0.0119 0.2506 0.1896
O ×1 at 0.4633 0.3969 0.9390
O ×1 at 0.4608 0.3938 0.6887
O ×1 at 0.4548 0.3869 0.4404
O ×1 at 0.4796 0.3995 0.1890
O ×1 at 0.9974 0.4255 0.5628
O ×1 at 0.0026 0.4283 0.8131
O ×1 at 0.0113 0.4331 0.3116
O ×1 at 0.0084 0.4331 0.0656
O ×1 at 0.0363 0.5829 0.1912
O ×1 at 0.9912 0.5676 0.9383
O ×1 at 0.9897 0.5647 0.6891
O ×1 at 0.0031 0.5648 0.4423
O ×1 at 0.5373 0.6020 0.0638
O ×1 at 0.5275 0.5988 0.8129
O ×1 at 0.5252 0.5950 0.5637
O ×1 at 0.5457 0.5971 0.3214
O ×1 at 0.6090 0.7908 0.2146
O ×1 at 0.0228 0.7473 0.0653
O ×1 at 0.9945 0.7480 0.8099
O ×1 at 0.9861 0.7464 0.5635
O ×1 at 0.0275 0.7495 0.3194
O ×1 at 0.5156 0.9004 0.0483
O ×1 at 0.5279 0.8934 0.8065
O ×1 at 0.5109 0.8882 0.5557
O ×1 at 0.4728 0.9290 0.3358
O ×1 at 0.0302 0.9241 0.1854
O ×1 at 0.9995 0.9321 0.9296
O ×1 at 0.9825 0.9300 0.6825
O ×1 at 0.9622 0.9240 0.4330
Volume 721.9 Å³ per formula unit, formation energy -3032 kcal/mol

### Li24Cr5Ti7O36
Space group P1 (No. 1), 72 atoms in the conventional cell
Cell: a = 4.976 Å, b = 9.617 Å, c = 13.242 Å, α = 97.43 °, β = 100.80 °, γ = 94.54 °
Li: neighbours 6 O at 2.00–2.27 Å
Ti: neighbours 6 O at 1.88–2.06 Å, 0 to 2 Ti at 2.89 Å
Cr: neighbours 6 O at 1.83–1.98 Å
O: neighbours 0 to 2 Cr at 1.83–1.98 Å, 0 to 2 Ti at 1.88–2.06 Å, 4 Li at 2.00–2.27 Å
Volume 613.8 Å³ per formula unit, formation energy -4341 kcal/mol

### CaC2O5
Space group P2_1/c (No. 14), 64 atoms in the conventional cell
Cell: a = 6.171 Å, b = 14.593 Å, c = 9.920 Å, β = 106.10 °
Ca ×4 at 0.0158 0.6256 0.5661
Ca ×4 at 0.0093 0.6244 0.9368
C ×4 at 0.0159 0.8217 0.7518
C ×4 at 0.0012 0.9283 0.7506
C ×4 at 0.5520 0.6250 0.6835
C ×4 at 0.4712 0.6251 0.8182
O ×4 at 0.0325 0.7844 0.6412
O ×4 at 0.0087 0.9672 0.6395
O ×4 at 0.0089 0.7826 0.8628
O ×4 at 0.9837 0.9657 0.8607
O ×4 at 0.4037 0.6235 0.5690
O ×4 at 0.7616 0.6265 0.7025
O ×4 at 0.2620 0.6236 0.7995
O ×4 at 0.6197 0.6266 0.9329
O ×4 at 0.4283 0.9097 0.6045
O ×4 at 0.5929 0.8403 0.8974
Volume 107.3 Å³ per formula unit, formation energy -274 kcal/mol

### Zn2Ti3O8
Space group P4_332 (No. 212), 52 atoms in the conventional cell
Cell: a = 8.367 Å
Ti ×12 at 0.1250 0.6363 0.6137
Zn ×8 at 0.7560 0.7560 0.7560
O ×24 at 0.6101 0.6446 0.3586
O ×8 at 0.8916 0.8916 0.8916
Volume 146.5 Å³ per formula unit, formation energy -854 kcal/mol

### Yb2CdHg
Space group Fm-3m (No. 225), 16 atoms in the conventional cell
Cell: a = 7.474 Å
Yb ×8 at 0.7500 0.2500 0.7500
Cd ×4 at 0.0000 0.0000 0.5000
Hg ×4 at 0.0000 0.0000 0.0000
Volume 104.4 Å³ per formula unit, formation energy -45 kcal/mol

### Na2AgGaI6
Space group Fm-3m (No. 225), 40 atoms in the conventional cell
Cell: a = 11.369 Å
Na ×8 at 0.7500 0.2500 0.2500
Ga ×4 at 0.5000 0.0000 0.5000
Ag ×4 at 0.5000 0.0000 0.0000
I ×24 at 0.2425 0.5000 0.5000
Volume 367.4 Å³ per formula unit, formation energy -151 kcal/mol